# Relaxed crystal structure (calculated, machine-learned potential, ±0.9 kcal/mol per atom)

USb2F15
Space group P2_1/c (No. 14), 72 atoms in the conventional cell
Cell: a = 8.039 Å, b = 14.409 Å, c = 10.143 Å, β = 105.99 °
U ×4; neighbours 8 F at 1.98–2.67 Å
Sb ×4; neighbours 6 F at 1.83–2.03 Å
Sb ×4; neighbours 6 F at 1.83–2.04 Å
F ×4; neighbours 1 Sb at 1.84 Å
F ×4; neighbours 1 Sb at 1.91 Å, 1 U at 2.45 Å
F ×4; neighbours 1 Sb at 1.83 Å
F ×4; neighbours 1 U at 1.99 Å
F ×4; neighbours 1 Sb at 1.90 Å, 1 U at 2.63 Å
F ×4; neighbours 1 Sb at 1.92 Å, 1 U at 2.45 Å
F ×4; neighbours 2 Sb at 2.03–2.04 Å
F ×4; neighbours 1 U at 1.98 Å
F ×4; neighbours 1 Sb at 1.84 Å
F ×4; neighbours 1 Sb at 1.84 Å
F ×4; neighbours 1 U at 1.99 Å
F ×4; neighbours 1 Sb at 1.84 Å
F ×4; neighbours 1 U at 2.00 Å
F ×4; neighbours 1 Sb at 1.83 Å
F ×4; neighbours 1 Sb at 1.89 Å, 1 U at 2.67 Å
Volume 282.4 Å³ per formula unit, formation energy −1141 kcal/mol